## Relaxed crystal structures (calculated, from a machine-learned potential, ±0.7 kcal/mol per atom)

AlTaO4
Space group I4_1md (No. 109), 24 atoms in the conventional cell
Cell: a = 6.446 Å, c = 5.899 Å
Ta ×4 at 0.5000 0.5000 0.2376
Al ×4 at 0.0000 0.0000 0.2481
O ×8 at 0.1939 0.5000 0.2604
O ×8 at 0.1997 0.5000 0.7468
Volume 61.3 Å³ per formula unit, formation energy -446 kcal/mol
Same arrangement of atoms: FeTaO4, RhNbO4, CrTaO4, RhSbO4

AlTaO4
Space group C2/m (No. 12), 24 atoms in the conventional cell
Cell: a = 12.105 Å, b = 3.768 Å, c = 6.435 Å, β = 107.72 °
Ta ×4 at 0.6056 0.5000 0.2328
Al ×4 at 0.7012 0.5000 0.8214
O ×4 at 0.6415 0.0000 0.2012
O ×4 at 0.5579 0.5000 0.8653
O ×4 at 0.8587 0.0000 0.4743
O ×4 at 0.7375 0.0000 0.8574
Volume 69.9 Å³ per formula unit, formation energy -450 kcal/mol

AlTiTaO6
Space group P4_2nm (No. 102), 18 atoms in the conventional cell
Cell: a = 4.557 Å, c = 8.845 Å
Ta ×2 at 0.0000 0.0000 0.8335
Ti ×2 at 0.0000 0.0000 0.4985
Al ×2 at 0.0000 0.0000 0.1672
O ×4 at 0.7003 0.2997 0.1656
O ×4 at 0.6954 0.3046 0.5050
O ×4 at 0.6913 0.3087 0.8298
Volume 91.9 Å³ per formula unit, formation energy -673 kcal/mol
Same arrangement of atoms: CrTiNbO6, FeTiSbO6, CrTiTaO6, LiNiRhF6

* * *

## Relaxed crystal structures (±0.03 eV/atom)

### Zn23Al3Ti9TaO48
Space group P1 (No. 1), 84 atoms in the conventional cell
Cell: a = 5.934 Å, b = 5.964 Å, c = 29.092 Å, α = 89.29 °, β = 89.96 °, γ = 60.24 °
Ta: neighbours 6 O at 1.92–2.10 Å
Ti: neighbours 6 O at 1.85–2.10 Å
Al: neighbours 6 O at 1.85–2.02 Å
Zn: neighbours 4 to 6 O at 1.91–2.25 Å
O: neighbours 0 to 2 Ti at 1.85–2.10 Å, 1 to 4 Zn at 1.91–2.25 Å, 0 to 1 Ta at 1.92–2.10 Å, 0 to 1 Al at 1.85–2.02 Å
Volume 893.6 Å³ per formula unit, formation energy -2.475 eV/atom

### Zn23Al3Ti9TaO48
Space group P1 (No. 1), 84 atoms in the conventional cell
Cell: a = 5.902 Å, b = 5.959 Å, c = 29.262 Å, α = 90.68 °, β = 90.01 °, γ = 119.57 °
Ta: neighbours 6 O at 1.96–2.01 Å
Ti: neighbours 6 O at 1.83–2.15 Å
Al: neighbours 6 O at 1.88–2.00 Å
Zn: neighbours 4 to 6 O at 1.92–2.20 Å
O: neighbours 0 to 2 Ti at 1.83–2.15 Å, 1 to 3 Zn at 1.92–2.20 Å, 0 to 1 Ta at 1.96–2.01 Å, 0 to 1 Al at 1.88–2.00 Å
Volume 895.0 Å³ per formula unit, formation energy -2.472 eV/atom